## Crystal structures (computed, machine-learned potential, ±0.05 eV/atom)

### Ta
Space group Fddd (No. 70), 8 atoms in the conventional cell
Cell: a = 2.866 Å, b = 5.186 Å, c = 9.869 Å
Ta ×8; neighbours 14 Ta at 2.87–3.52 Å
Volume 18.3 Å³ per formula unit, formation energy 0.132 eV/atom

---

### TbTa3
Space group Fm-3m (No. 225), 16 atoms in the conventional cell
Cell: a = 6.812 Å
Tb ×4; neighbours 14 Ta at 2.95–3.41 Å, 12 Tb at 4.82 Å
Ta ×8; neighbours 4 Tb at 2.95 Å, 10 Ta at 2.95–3.41 Å
Ta ×4; neighbours 8 Ta at 2.95 Å, 6 Tb at 3.41 Å
Volume 79.0 Å³ per formula unit, formation energy 0.370 eV/atom

---

### ZrTaTc2
Space group Fm-3m (No. 225), 16 atoms in the conventional cell
Cell: a = 6.418 Å
Zr ×4; neighbours 8 Tc at 2.78 Å, 6 Ta at 3.21 Å
Ta ×4; neighbours 8 Tc at 2.78 Å, 6 Zr at 3.21 Å
Tc ×8; neighbours 4 Ta at 2.78 Å, 4 Zr at 2.78 Å, 6 Tc at 3.21 Å
Volume 66.1 Å³ per formula unit, formation energy -0.479 eV/atom

---

### TaTe4
Space group P4/mcc (No. 124), 10 atoms in the conventional cell
Cell: a = 6.498 Å, c = 6.745 Å
Ta ×2; neighbours 8 Te at 2.88 Å, 2 Ta at 3.37 Å
Te ×8; neighbours 2 Ta at 2.88 Å, 3 Te at 2.91–3.30 Å
Volume 142.4 Å³ per formula unit, formation energy -0.317 eV/atom

---

### TaTe4
Space group P4/ncc (No. 130), 60 atoms in the conventional cell
Cell: a = 9.184 Å, c = 20.380 Å
Ta ×4; neighbours 8 Te at 2.80–2.95 Å, 2 Ta at 3.13–3.97 Å
Ta ×4; neighbours 8 Te at 2.81–2.96 Å, 2 Ta at 3.10–3.97 Å
Ta ×4; neighbours 8 Te at 2.90 Å, 2 Ta at 3.10–3.13 Å
Te ×16; neighbours 2 Ta at 2.80–2.90 Å, 1 Te at 2.89 Å
Te ×16; neighbours 2 Ta at 2.81–2.90 Å, 1 Te at 2.95 Å
Te ×16; neighbours 3 Te at 2.95–3.10 Å, 2 Ta at 2.95 Å
Volume 143.3 Å³ per formula unit, formation energy -0.327 eV/atom

---

### TaTe2
Space group C2/m (No. 12), 18 atoms in the conventional cell
Cell: a = 14.777 Å, b = 3.613 Å, c = 9.270 Å, β = 110.69 °
Ta ×2; neighbours 6 Te at 2.82–2.85 Å, 6 Ta at 3.29–3.61 Å
Ta ×4; neighbours 6 Te at 2.66–2.89 Å, 4 Ta at 3.29–3.61 Å
Te ×4; neighbours 3 Ta at 2.66–2.82 Å
Te ×4; neighbours 3 Ta at 2.83–2.89 Å
Te ×4; neighbours 3 Ta at 2.74–2.85 Å
Volume 77.2 Å³ per formula unit, formation energy -0.476 eV/atom

* * *

### TaTe4
Space group P4/ncc (No. 130), 120 atoms in the conventional cell, origin choice 2
Cell: a = 12.994 Å, c = 20.388 Å
Ta ×8 at 0.7500 0.2500 0.4029; neighbours 8 Te at 2.80–2.97 Å, 2 Ta at 3.12–3.96 Å
Ta ×4 at 0.2500 0.2500 0.9176; neighbours 8 Te at 2.90 Å, 2 Ta at 3.09–3.12 Å
Ta ×4 at 0.2500 0.2500 0.7646; neighbours 8 Te at 2.80–2.95 Å, 2 Ta at 3.12–3.99 Å
Ta ×4 at 0.7500 0.7500 0.4310; neighbours 8 Te at 2.80–2.96 Å, 2 Ta at 3.09–3.99 Å
Ta ×4 at 0.7500 0.2500 0.2500; neighbours 8 Te at 2.89–2.91 Å, 2 Ta at 3.12 Å
Te ×16 at 0.8302 0.5839 0.5023; neighbours 2 Ta at 2.80–2.90 Å, 1 Te at 2.95 Å
Te ×16 at 0.3202 0.0805 0.8366; neighbours 2 Ta at 2.80–2.90 Å, 1 Te at 2.90 Å
Te ×16 at 0.3300 0.5840 0.8313; neighbours 2 Ta at 2.80–2.91 Å, 1 Te at 2.90 Å
Te ×16 at 0.8119 0.4071 0.0007; neighbours 2 Ta at 2.95–2.97 Å, 3 Te at 2.95–3.10 Å
Te ×16 at 0.8243 0.0828 0.8303; neighbours 2 Ta at 2.80–2.89 Å, 1 Te at 2.95 Å
Te ×16 at 0.3160 0.0956 0.1671; neighbours 3 Te at 2.95–3.09 Å, 2 Ta at 2.95 Å
Volume 143.4 Å³ per formula unit, formation energy -0.327 eV/atom
Same arrangement of atoms: NbTe4

### TaTe2
Space group C2/m (No. 12), 54 atoms in the conventional cell
Cell: a = 14.823 Å, b = 10.847 Å, c = 9.258 Å, β = 110.59 °
Ta ×8 at 0.8597 0.1630 0.2104; neighbours 6 Te at 2.68–2.90 Å, 4 Ta at 3.18–3.66 Å
Ta ×4 at 0.1380 0.5000 0.7912; neighbours 6 Te at 2.63–2.89 Å, 4 Ta at 3.44–3.66 Å
Ta ×4 at 0.0000 0.6898 0.5000; neighbours 6 Te at 2.75–2.89 Å, 6 Ta at 3.18–4.12 Å
Ta ×2 at 0.0000 0.0000 0.5000; neighbours 6 Te at 2.85 Å, 6 Ta at 3.27–3.37 Å
Te ×8 at 0.2949 0.6662 0.8758; neighbours 3 Ta at 2.83–2.90 Å
Te ×4 at 0.2021 0.5000 0.1249; neighbours 3 Ta at 2.81–2.89 Å
Te ×8 at 0.8475 0.1623 0.4923; neighbours 3 Ta at 2.68–2.85 Å
Te ×4 at 0.5052 0.5000 0.8115; neighbours 3 Ta at 2.73–2.86 Å
Te ×8 at 0.0064 0.3301 0.8108; neighbours 3 Ta at 2.74–2.85 Å
Te ×4 at 0.8619 0.5000 0.4930; neighbours 3 Ta at 2.63–2.89 Å
Volume 77.4 Å³ per formula unit, formation energy -0.477 eV/atom

### TiTaTe4
Space group P-3m1 (No. 164), 6 atoms in the conventional cell
Cell: a = 3.698 Å, c = 13.269 Å
Ta ×1 at 0.0000 0.0000 0.5000; neighbours 6 Te at 2.79 Å, 6 Ta at 3.70 Å
Ti ×1 at 0.0000 0.0000 0.0000; neighbours 6 Te at 2.75 Å, 6 Ti at 3.70 Å
Te ×2 at 0.3333 0.6667 0.3648; neighbours 3 Ta at 2.79 Å
Te ×2 at 0.3333 0.6667 0.8692; neighbours 3 Ti at 2.75 Å
Volume 157.2 Å³ per formula unit, formation energy -0.622 eV/atom

### Ti3Ta
Space group Pm-3m (No. 221), 4 atoms in the conventional cell
Cell: a = 4.134 Å
Ta ×1 at 0.5000 0.5000 0.5000; neighbours 12 Ti at 2.92 Å, 6 Ta at 4.13 Å
Ti ×3 at 0.5000 0.0000 0.0000; neighbours 4 Ta at 2.92 Å, 8 Ti at 2.92 Å
Volume 70.6 Å³ per formula unit, formation energy 0.122 eV/atom
Same arrangement of atoms: NaCu3, TmIn3, NdIn3, LuNi3

### TiTa2W
Space group Fm-3m (No. 225), 16 atoms in the conventional cell
Cell: a = 6.483 Å
Ta ×8 at 0.7500 0.7500 0.2500; neighbours 4 W at 2.81 Å, 4 Ti at 2.81 Å, 6 Ta at 3.24 Å
Ti ×4 at 0.5000 0.0000 0.0000; neighbours 8 Ta at 2.81 Å, 6 W at 3.24 Å
W ×4 at 0.0000 0.5000 0.5000; neighbours 8 Ta at 2.81 Å, 6 Ti at 3.24 Å
Volume 68.1 Å³ per formula unit, formation energy 0.009 eV/atom
Same arrangement of atoms: ZrRh2Zn, HfZrFe2, Y2RuIn, LiOsAl2

### TiTaW2
Space group F-43m (No. 216), 16 atoms in the conventional cell
Cell: a = 6.392 Å
Ta ×4 at 0.0000 0.0000 0.0000; neighbours 4 Ti at 2.77 Å, 10 W at 2.77–3.20 Å
Ti ×4 at 0.7500 0.7500 0.2500; neighbours 4 Ta at 2.77 Å, 10 W at 2.77–3.20 Å
W ×4 at 0.0000 0.5000 0.0000; neighbours 4 W at 2.77 Å, 4 Ti at 2.77 Å, 6 Ta at 3.20 Å
W ×4 at 0.2500 0.7500 0.2500; neighbours 4 Ta at 2.77 Å, 4 W at 2.77 Å, 6 Ti at 3.20 Å
Volume 65.3 Å³ per formula unit, formation energy 0.007 eV/atom
Same arrangement of atoms: Li2AuGe, MnFe2Al, Tc2ReAl, Mn2RuSn